## Crystal structures (computed, machine-learned potential, ±5 kJ/mol per atom)

Na2NdN5O16
Space group P2/c (No. 13), 192 atoms in the conventional cell
Cell: a = 20.749 Å, b = 7.956 Å, c = 14.670 Å, β = 90.26 °
Na ×4 at 0.8733 0.6954 0.6599; neighbours 8 O at 2.41–2.72 Å
Na ×4 at 0.6288 0.8141 0.5443; neighbours 9 O at 2.37–3.00 Å
Na ×4 at 0.6143 0.7005 0.8780; neighbours 9 O at 2.35–3.05 Å
Na ×4 at 0.8780 0.7874 0.9627; neighbours 9 O at 2.37–2.90 Å
Nd ×2 at 0.0000 0.2032 0.7500; neighbours 12 O at 2.52–2.65 Å
Nd ×2 at 0.5000 0.1845 0.7500; neighbours 12 O at 2.53–2.63 Å
Nd ×4 at 0.7513 0.2036 0.7501; neighbours 12 O at 2.51–2.69 Å
N ×4 at 0.8206 0.5136 0.8097; neighbours 3 O at 1.23–1.27 Å
N ×4 at 0.5777 0.8785 0.7130; neighbours 3 O at 1.22–1.27 Å
N ×4 at 0.9955 0.5025 0.8728; neighbours 3 O at 1.22–1.28 Å
N ×4 at 0.9285 0.0021 0.6091; neighbours 3 O at 1.22–1.27 Å
N ×4 at 0.7488 0.2995 0.5550; neighbours 3 O at 1.22–1.28 Å
N ×4 at 0.7513 0.8850 0.6430; neighbours 3 O at 1.22–1.27 Å
N ×4 at 0.3198 0.0165 0.6036; neighbours 3 O at 1.23–1.27 Å
N ×4 at 0.6221 0.3844 0.7812; neighbours 3 O at 1.24–1.27 Å
N ×4 at 0.4963 0.2772 0.9495; neighbours 3 O at 1.23–1.27 Å
N ×4 at 0.8756 0.0799 0.8361; neighbours 3 O at 1.24–1.28 Å
O ×4 at 0.6277 0.4844 0.9972; neighbours 2 Na at 2.47 Å
O ×4 at 0.8720 0.4929 0.0235; neighbours 2 Na at 2.50 Å
O ×4 at 0.8015 0.4127 0.8688; neighbours 1 N at 1.25 Å, 1 Nd at 2.62 Å
O ×4 at 0.8072 0.4794 0.7269; neighbours 1 N at 1.27 Å, 1 Na at 2.41 Å, 1 Nd at 2.51 Å
O ×4 at 0.8517 0.6412 0.8271; neighbours 1 N at 1.23 Å, 2 Na at 2.37–2.53 Å
O ×4 at 0.5640 0.9788 0.6497; neighbours 1 N at 1.26 Å, 1 Na at 2.43 Å, 1 Nd at 2.57 Å
O ×4 at 0.6072 0.7478 0.6993; neighbours 1 N at 1.22 Å, 2 Na at 2.38–2.65 Å
O ×4 at 0.5598 0.9181 0.7927; neighbours 1 N at 1.27 Å, 1 Na at 2.42 Å, 1 Nd at 2.53 Å
O ×4 at 0.0452 0.4755 0.8240; neighbours 1 N at 1.28 Å, 1 Na at 2.44 Å, 1 Nd at 2.60 Å
O ×4 at 0.9522 0.3916 0.8700; neighbours 1 N at 1.26 Å, 1 Nd at 2.52 Å
O ×4 at 0.9907 0.6293 0.9191; neighbours 1 N at 1.22 Å, 1 Na at 2.74 Å
O ×4 at 0.9452 0.1530 0.5956; neighbours 1 N at 1.27 Å, 1 Na at 2.44 Å, 1 Nd at 2.56 Å
O ×4 at 0.8955 0.9259 0.5534; neighbours 1 N at 1.22 Å, 2 Na at 2.45–2.66 Å
O ×4 at 0.9464 0.9351 0.6829; neighbours 1 N at 1.26 Å, 1 Na at 2.46 Å, 1 Nd at 2.60 Å
O ×4 at 0.7986 0.2299 0.5903; neighbours 1 N at 1.28 Å, 1 Na at 2.50 Å, 1 Nd at 2.55 Å
O ×4 at 0.7048 0.3416 0.6094; neighbours 1 N at 1.26 Å, 1 Nd at 2.53 Å
O ×4 at 0.7449 0.6784 0.9730; neighbours 1 N at 1.22 Å, 2 Na at 2.90–3.05 Å
O ×4 at 0.7049 0.9878 0.6382; neighbours 1 N at 1.26 Å, 1 Na at 2.51 Å, 1 Nd at 2.56 Å
O ×4 at 0.7513 0.7539 0.5999; neighbours 1 N at 1.22 Å, 2 Na at 2.71 Å
O ×4 at 0.7978 0.9250 0.6948; neighbours 1 N at 1.27 Å, 1 Na at 2.46 Å, 1 Nd at 2.55 Å
O ×4 at 0.3030 0.1681 0.5928; neighbours 1 N at 1.27 Å, 1 Na at 2.47 Å, 1 Nd at 2.59 Å
O ×4 at 0.3520 0.9440 0.5453; neighbours 1 N at 1.23 Å, 2 Na at 2.35–2.37 Å
O ×4 at 0.3033 0.9441 0.6756; neighbours 1 N at 1.25 Å, 1 Nd at 2.60 Å, 1 Na at 2.70 Å
O ×4 at 0.6240 0.2349 0.7517; neighbours 1 N at 1.27 Å, 2 Nd at 2.60–2.65 Å
O ×4 at 0.5685 0.4501 0.7945; neighbours 1 N at 1.24 Å, 1 Na at 2.52 Å, 1 Nd at 2.63 Å
O ×4 at 0.6732 0.4589 0.7973; neighbours 1 N at 1.24 Å, 1 Na at 2.57 Å, 1 Nd at 2.69 Å
O ×4 at 0.4546 0.3260 0.8931; neighbours 1 N at 1.26 Å, 1 Nd at 2.57 Å
O ×4 at 0.5440 0.1956 0.9177; neighbours 1 N at 1.27 Å, 1 Na at 2.55 Å, 1 Nd at 2.62 Å
O ×4 at 0.4922 0.6943 0.5314; neighbours 1 N at 1.23 Å, 2 Na at 2.58–3.00 Å
O ×4 at 0.9280 0.0246 0.8631; neighbours 1 N at 1.24 Å, 1 Na at 2.61 Å, 1 Nd at 2.65 Å
O ×4 at 0.8237 0.0382 0.8703; neighbours 1 N at 1.24 Å, 1 Na at 2.66 Å, 1 Nd at 2.66 Å
O ×4 at 0.8751 0.1822 0.7692; neighbours 1 N at 1.28 Å, 2 Nd at 2.59–2.61 Å
Volume 302.7 Å³ per formula unit, formation energy -2030 kJ/mol

---

Na3NiN2
Space group Ia-3 (No. 206), 96 atoms in the conventional cell
Cell: a = 10.682 Å
Na ×48 at 0.0982 0.1571 0.3621; neighbours 4 N at 2.28–2.74 Å
Ni ×16 at 0.6049 0.6049 0.6049; neighbours 4 N at 1.94–2.11 Å
N ×8 at 0.5000 0.5000 0.5000; neighbours 2 Ni at 1.94 Å, 6 Na at 2.47 Å
N ×24 at 0.7500 0.6882 0.5000; neighbours 2 Ni at 2.11 Å, 6 Na at 2.28–2.74 Å
Volume 76.2 Å³ per formula unit, formation energy 225 kJ/mol

---

Na3NiN2
Space group I4_1/amd (No. 141), 48 atoms in the conventional cell, origin choice 2
Cell: a = 7.956 Å, c = 12.392 Å
Na ×8 at 0.0000 0.7500 0.2413; neighbours 2 N at 2.31 Å
Na ×16 at 0.2894 0.4606 0.1250; neighbours 4 N at 2.54–2.62 Å
Ni ×8 at 0.5000 0.2500 0.9666; neighbours 2 N at 1.70 Å
N ×16 at 0.7129 0.2500 0.9620; neighbours 1 Ni at 1.70 Å, 5 Na at 2.31–2.62 Å
Volume 98.1 Å³ per formula unit, formation energy 80 kJ/mol


## Crystal structure (±0.03 eV/atom)

### Na8NO3
Space group P4/mmm (No. 123), 12 atoms in the conventional cell
Cell: a = 5.604 Å, c = 5.513 Å
Na ×8 at 0.2442 0.2442 0.7503; neighbours 3 O at 2.38–2.41 Å, 1 N at 2.45 Å
N ×1 at 0.5000 0.5000 0.0000; neighbours 8 Na at 2.45 Å
O ×2 at 0.5000 0.0000 0.5000; neighbours 8 Na at 2.41 Å
O ×1 at 0.0000 0.0000 0.0000; neighbours 8 Na at 2.38 Å
Volume 173.1 Å³ per formula unit, formation energy −0.934 eV/atom